Relaxed crystal structures (computed, ±0.05 eV/atom)

### CuC3N2O5
Space group P1 (No. 1), 22 atoms in the conventional cell
Cell: a = 7.212 Å, b = 7.369 Å, c = 7.688 Å, α = 115.49 °, β = 115.54 °, γ = 92.51 °
Cu ×1 at 0.0397 0.0335 0.1582
Cu ×1 at 0.9317 0.9001 0.7773
C ×1 at 0.0504 0.4203 0.7927
C ×1 at 0.9806 0.5921 0.2217
C ×1 at 0.3919 0.7681 0.7595
C ×1 at 0.6119 0.2287 0.2558
C ×1 at 0.3798 0.2087 0.6189
C ×1 at 0.5916 0.7913 0.3631
N ×1 at 0.5861 0.2284 0.6626
N ×1 at 0.4195 0.8186 0.3834
N ×1 at 0.5464 0.2750 0.8270
N ×1 at 0.4304 0.7580 0.1720
O ×1 at 0.1049 0.3295 0.8887
O ×1 at 0.9206 0.6724 0.1144
O ×1 at 0.4718 0.6333 0.7414
O ×1 at 0.7238 0.1249 0.2260
O ×1 at 0.0377 0.5063 0.3226
O ×1 at 0.9930 0.5090 0.6945
O ×1 at 0.4995 0.3306 0.2860
O ×1 at 0.3136 0.9050 0.7781
O ×1 at 0.1923 0.1688 0.4955
O ×1 at 0.7829 0.7972 0.4610
Volume 159.6 Å³ per formula unit, formation energy -0.419 eV/atom

### Be2Zn
Space group R-3m (No. 166), 9 atoms in the conventional cell
Cell: a = 2.499 Å, c = 17.257 Å
Be ×6 at 0.3333 0.6667 0.3819
Zn ×3 at 0.3333 0.6667 0.1667
Volume 31.1 Å³ per formula unit, formation energy 0.199 eV/atom

### K2NaAsF6
Space group Fm-3m (No. 225), 40 atoms in the conventional cell
Cell: a = 8.467 Å
K ×8 at 0.7500 0.7500 0.7500
Na ×4 at 0.0000 0.5000 0.5000
As ×4 at 0.0000 0.5000 0.0000
F ×24 at 0.0000 0.0000 0.7397
Volume 151.8 Å³ per formula unit, formation energy -2.646 eV/atom

### CoH24C2N6S2O14
Space group P2_1/c (No. 14), 98 atoms in the conventional cell
Cell: a = 9.892 Å, b = 7.554 Å, c = 11.964 Å, β = 96.96 °
Co ×2 at 0.5000 0.0000 0.0000
H ×4 at 0.5127 0.3401 0.9616
H ×4 at 0.3917 0.3146 0.0361
H ×4 at 0.4889 0.9934 0.7688
H ×4 at 0.5687 0.1615 0.8185
H ×4 at 0.7380 0.0431 0.1277
H ×4 at 0.7458 0.1319 0.0110
H ×4 at 0.8782 0.2224 0.7241
H ×4 at 0.8719 0.1155 0.5951
H ×4 at 0.8521 0.8353 0.8794
H ×4 at 0.8809 0.0609 0.8851
H ×4 at 0.8377 0.8140 0.5866
H ×4 at 0.8521 0.6868 0.7102
C ×4 at 0.8730 0.9530 0.7313
S ×4 at 0.2428 0.5585 0.1281
N ×4 at 0.8780 0.1080 0.6801
N ×4 at 0.8880 0.9449 0.8438
N ×4 at 0.8577 0.8053 0.6713
O ×4 at 0.4804 0.2696 0.0210
O ×4 at 0.5467 0.0393 0.8344
O ×4 at 0.7097 0.0293 0.0471
O ×4 at 0.2317 0.3885 0.0672
O ×4 at 0.1818 0.5427 0.2339
O ×4 at 0.1724 0.6990 0.0579
O ×4 at 0.3891 0.6059 0.1543
Volume 443.7 Å³ per formula unit, formation energy -0.915 eV/atom

### CoPdH15N5Cl5
Space group Pna2_1 (No. 33), 108 atoms in the conventional cell
Cell: a = 16.133 Å, b = 9.360 Å, c = 7.916 Å
Co ×4 at 0.3998 0.1459 0.9946
H ×4 at 0.4142 0.2698 0.2762
H ×4 at 0.4658 0.3602 0.1351
H ×4 at 0.5048 0.2142 0.2138
H ×4 at 0.2937 0.0800 0.2216
H ×4 at 0.3859 0.0152 0.2690
H ×4 at 0.3275 0.9349 0.1300
H ×4 at 0.3752 0.9447 0.7888
H ×4 at 0.3345 0.0914 0.7110
H ×4 at 0.2851 0.0024 0.8559
H ×4 at 0.2774 0.2801 0.8798
H ×4 at 0.3365 0.3891 0.9918
H ×4 at 0.2706 0.2788 0.0841
H ×4 at 0.5139 0.2898 0.8563
H ×4 at 0.4277 0.3340 0.7658
H ×4 at 0.4723 0.1825 0.7200
Pd ×4 at 0.3436 0.6667 0.9978
N ×4 at 0.4510 0.2587 0.1723
N ×4 at 0.3454 0.0330 0.1723
N ×4 at 0.3429 0.0344 0.8196
N ×4 at 0.3121 0.2886 0.9872
N ×4 at 0.4582 0.2495 0.8177
Cl ×4 at 0.4733 0.5685 0.9900
Cl ×4 at 0.2120 0.7679 0.0040
Cl ×4 at 0.3455 0.6774 0.7085
Cl ×4 at 0.3453 0.6519 0.2860
Cl ×4 at 0.5061 0.9879 0.9970
Volume 298.8 Å³ per formula unit, formation energy -0.568 eV/atom

### Na6Y3NbSi4S2O24
Space group P1 (No. 1), 120 atoms in the conventional cell
Cell: a = 9.121 Å, b = 9.142 Å, c = 22.218 Å, α = 89.11 °, β = 89.85 °, γ = 60.08 °
Na: neighbours 5 to 8 O at 2.23–3.00 Å
Y: neighbours 6 to 7 O at 2.13–2.75 Å
Nb: neighbours 6 O at 1.88–2.28 Å
Si: neighbours 4 O at 1.59–1.72 Å
S: neighbours 4 O at 1.45–1.49 Å
O: neighbours 0 to 1 Si at 1.59–1.72 Å, 0 to 2 Y at 2.13–2.75 Å, 0 to 1 S at 1.45–1.49 Å, 0 to 3 Na at 2.23–3.00 Å, 0 to 1 Nb at 1.88–2.28 Å
Volume 535.2 Å³ per formula unit, formation energy -2.804 eV/atom